## Crystal structures (calculated, ±0.03 eV/atom)

### Ba3P3ClO10
Space group Pca2_1 (No. 29), 68 atoms in the conventional cell
Cell: a = 14.156 Å, b = 5.563 Å, c = 14.093 Å
Ba ×4 at 0.4420 0.4868 0.6703; neighbours 9 O at 2.67–3.21 Å, 1 Cl at 3.20 Å
Ba ×4 at 0.7028 0.4974 0.4574; neighbours 8 O at 2.72–3.12 Å, 1 Cl at 3.25 Å
Ba ×4 at 0.6837 0.0017 0.7437; neighbours 7 O at 2.71–3.17 Å, 2 Cl at 3.05–3.09 Å
P ×4 at 0.5836 0.0141 0.3097; neighbours 4 O at 1.51–1.61 Å
P ×4 at 0.5330 0.0000 0.5170; neighbours 4 O at 1.49–1.58 Å
P ×4 at 0.3210 0.0106 0.5398; neighbours 4 O at 1.50–1.63 Å
Cl ×4 at 0.6199 0.4980 0.8104; neighbours 4 Ba at 3.05–3.25 Å
O ×4 at 0.2903 0.0156 0.4377; neighbours 1 P at 1.50 Å, 3 Ba at 2.76–3.12 Å
O ×4 at 0.5482 0.7401 0.5386; neighbours 1 P at 1.49 Å, 2 Ba at 2.77–2.81 Å
O ×4 at 0.5084 0.0171 0.2338; neighbours 1 P at 1.51 Å, 3 Ba at 2.72–3.03 Å
O ×4 at 0.2776 0.2115 0.5986; neighbours 1 P at 1.52 Å, 3 Ba at 2.71–2.96 Å
O ×4 at 0.6382 0.7803 0.3126; neighbours 1 P at 1.51 Å, 3 Ba at 2.73–2.97 Å
O ×4 at 0.3134 0.7652 0.5851; neighbours 1 P at 1.51 Å, 3 Ba at 2.67–3.17 Å
O ×4 at 0.6478 0.2321 0.3045; neighbours 1 P at 1.52 Å, 3 Ba at 2.72–2.84 Å
O ×4 at 0.4315 0.0916 0.5461; neighbours 2 P at 1.58–1.63 Å, 1 Ba at 2.81 Å
O ×4 at 0.5247 0.0407 0.4068; neighbours 2 P at 1.57–1.61 Å
O ×4 at 0.5995 0.1765 0.5613; neighbours 1 P at 1.50 Å, 3 Ba at 2.73–3.21 Å
Volume 277.5 Å³ per formula unit, formation energy -3.071 eV/atom

### Ba6Ru2PtCl2O12
Space group P-3m1 (No. 164), 23 atoms in the conventional cell
Cell: a = 5.780 Å, c = 15.026 Å
Ba ×2 at 0.6667 0.3333 0.7139; neighbours 9 O at 2.63–2.92 Å, 1 Cl at 3.14 Å
Ba ×2 at 0.3333 0.6667 0.5796; neighbours 12 O at 2.90–3.08 Å
Ba ×2 at 0.6667 0.3333 0.1341; neighbours 3 O at 2.52 Å, 4 Cl at 3.18–3.44 Å
Ru ×2 at 0.0000 0.0000 0.3183; neighbours 6 O at 1.86–2.09 Å
Pt ×1 at 0.0000 0.0000 0.5000; neighbours 6 O at 2.01 Å
Cl ×2 at 0.6667 0.3333 0.9227; neighbours 5 Ba at 3.14–3.44 Å
O ×6 at 0.3059 0.1529 0.5867; neighbours 1 Pt at 2.01 Å, 1 Ru at 2.09 Å, 4 Ba at 2.63–3.08 Å
O ×6 at 0.1616 0.8384 0.7429; neighbours 1 Ru at 1.86 Å, 4 Ba at 2.52–3.00 Å
Volume 434.7 Å³ per formula unit, formation energy -2.234 eV/atom

### Ba3Sr2Re3ClO15
Space group P6_3cm (No. 185), 48 atoms in the conventional cell
Cell: a = 10.633 Å, c = 7.631 Å
Ba ×6 at 0.0000 0.2590 0.7250; neighbours 9 O at 2.70–3.05 Å, 2 Cl at 3.25–3.45 Å
Sr ×4 at 0.6667 0.3333 0.9732; neighbours 9 O at 2.61–2.66 Å
Re ×6 at 0.0000 0.6079 0.6706; neighbours 5 O at 1.74–1.84 Å
Cl ×2 at 0.0000 0.0000 0.4981; neighbours 6 Ba at 3.25–3.45 Å
O ×12 at 0.5815 0.4451 0.7181; neighbours 1 Re at 1.84 Å, 2 Sr at 2.61–2.66 Å, 1 Ba at 2.73 Å
O ×12 at 0.3942 0.2580 0.5240; neighbours 1 Re at 1.82 Å, 1 Sr at 2.62 Å, 2 Ba at 2.70–2.83 Å
O ×6 at 0.0000 0.7130 0.8451; neighbours 1 Re at 1.74 Å, 3 Ba at 2.91–3.05 Å
Volume 373.5 Å³ per formula unit, formation energy -2.533 eV/atom

### Ba4SrRe3ClO15
Space group P31m (No. 157), 48 atoms in the conventional cell
Cell: a = 10.744 Å, c = 7.681 Å
Ba ×3 at 0.7387 0.0000 0.7589; neighbours 9 O at 2.70–3.07 Å, 2 Cl at 3.30–3.53 Å
Ba ×3 at 0.2587 0.0000 0.2583; neighbours 9 O at 2.70–3.18 Å, 2 Cl at 3.26–3.49 Å
Ba ×2 at 0.3333 0.6667 0.5007; neighbours 9 O at 2.70–2.77 Å
Sr ×2 at 0.6667 0.3333 0.0034; neighbours 9 O at 2.58–2.67 Å
Re ×3 at 0.6043 0.0000 0.1972; neighbours 5 O at 1.74–1.84 Å
Re ×3 at 0.3875 0.0000 0.7110; neighbours 5 O at 1.74–1.83 Å
Cl ×1 at 0.0000 0.0000 0.0371; neighbours 6 Ba at 3.26–3.53 Å
Cl ×1 at 0.0000 0.0000 0.5324; neighbours 6 Ba at 3.30–3.49 Å
O ×6 at 0.6072 0.8650 0.0576; neighbours 1 Re at 1.82 Å, 1 Sr at 2.67 Å, 2 Ba at 2.70–2.85 Å
O ×6 at 0.3897 0.1337 0.5626; neighbours 1 Re at 1.82 Å, 3 Ba at 2.70–2.82 Å
O ×6 at 0.4144 0.8661 0.2350; neighbours 1 Re at 1.84 Å, 1 Sr at 2.58 Å, 2 Ba at 2.70–2.77 Å
O ×6 at 0.5745 0.1341 0.7604; neighbours 1 Re at 1.83 Å, 1 Sr at 2.63 Å, 2 Ba at 2.72–2.78 Å
O ×3 at 0.6990 0.0000 0.3812; neighbours 1 Re at 1.74 Å, 3 Ba at 2.93–3.18 Å
O ×3 at 0.2812 0.0000 0.8813; neighbours 1 Re at 1.74 Å, 3 Ba at 2.91–3.07 Å
Volume 384.0 Å³ per formula unit, formation energy -2.533 eV/atom